# Polymorphs of Si2N2O (computed, from a machine-learned potential, ±7 meV/atom)

A) Cmc2_1, 58.7 Å³ per formula unit, relative energy 0 meV/atom
   Si: 1 O at 1.62 Å, 3 N at 1.72 Å
   N: 3 Si at 1.72 Å
   O: 2 Si at 1.62 Å
B) C2/c, 39.2 Å³ per formula unit, relative energy 351 meV/atom
   Si: 4 N at 1.78–1.90 Å, 2 O at 1.78–2.04 Å, 2 Si at 2.59–2.65 Å
   N: 4 Si at 1.78–1.90 Å
   O: 4 Si at 1.78–2.04 Å
C) P-3m1, 42.5 Å³ per formula unit, relative energy 163 meV/atom
   Si: 0 to 3 O at 1.78–1.79 Å, 3 to 6 N at 1.74–1.89 Å
   N: 4 Si at 1.74–1.89 Å
   O: 3 Si at 1.78–1.79 Å
D) I4_1/amd, 42.5 Å³ per formula unit, relative energy 160 meV/atom
   Si: 0 to 2 O at 1.78–1.79 Å, 4 N at 1.75–1.88 Å
   N: 4 Si at 1.75–1.88 Å
   O: 3 Si at 1.78–1.79 Å